# Relaxed crystal structure (computed, machine-learned potential, ±5 kJ/mol per atom)

### AgBC4N4
Space group P-43m (No. 215), 10 atoms in the conventional cell
Cell: a = 5.776 Å
Ag ×1 at 0.0000 0.0000 0.0000; neighbours 4 N at 2.26 Å
B ×1 at 0.5000 0.5000 0.5000; neighbours 4 C at 1.59 Å
C ×4 at 0.3415 0.3415 0.3415; neighbours 1 N at 1.15 Å, 1 B at 1.59 Å
N ×4 at 0.2263 0.2263 0.2263; neighbours 1 C at 1.15 Å, 1 Ag at 2.26 Å
Volume 192.7 Å³ per formula unit, formation energy 280 kJ/mol
Same arrangement of atoms: CuBC4N4, LiBC4N4